## Relaxed crystal structures (computed, machine-learned potential, ±0.03 eV/atom)

### MgMn2O4
Space group Imma (No. 74), 28 atoms in the conventional cell
Cell: a = 5.849 Å, b = 5.932 Å, c = 8.485 Å
Mg ×4 at 0.5000 0.0000 0.5000
Mn ×4 at 0.0000 0.7500 0.6139
Mn ×4 at 0.2500 0.2500 0.7500
O ×8 at 0.2671 0.2500 0.5281
O ×8 at 0.5000 0.0334 0.7462
Volume 73.6 Å³ per formula unit, formation energy -2.333 eV/atom

---

### SICl7
Space group P2_1/c (No. 14), 36 atoms in the conventional cell
Cell: a = 10.313 Å, b = 12.393 Å, c = 8.077 Å, β = 109.54 °
S ×4 at 0.8614 0.0858 0.7578
I ×4 at 0.2755 0.4006 0.3441
Cl ×4 at 0.1140 0.2722 0.4239
Cl ×4 at 0.8999 0.1074 0.5338
Cl ×4 at 0.7176 0.1980 0.7326
Cl ×4 at 0.7485 0.9527 0.7037
Cl ×4 at 0.1132 0.9413 0.8604
Cl ×4 at 0.4275 0.2477 0.8342
Cl ×4 at 0.4244 0.9692 0.7622
Volume 243.2 Å³ per formula unit, formation energy -0.259 eV/atom

---

### PbEr2Se4
Space group Pnma (No. 62), 28 atoms in the conventional cell
Cell: a = 12.376 Å, b = 4.087 Å, c = 14.848 Å
Er ×4 at 0.9392 0.2500 0.6082
Er ×4 at 0.5833 0.7500 0.5997
Pb ×4 at 0.7196 0.7500 0.3346
Se ×4 at 0.6293 0.2500 0.4727
Se ×4 at 0.5160 0.2500 0.7128
Se ×4 at 0.0905 0.7500 0.5782
Se ×4 at 0.7068 0.2500 0.1720
Volume 187.8 Å³ per formula unit, formation energy -1.692 eV/atom

---

### La10Mn9O30
Space group P-1 (No. 2), 49 atoms in the conventional cell
Cell: a = 7.802 Å, b = 9.352 Å, c = 9.458 Å, α = 81.40 °, β = 66.15 °, γ = 66.77 °
La ×2 at 0.5675 0.2907 0.0927
La ×2 at 0.1469 0.9020 0.2885
La ×2 at 0.0473 0.2839 0.0924
La ×2 at 0.6655 0.9051 0.2890
La ×2 at 0.7510 0.4990 0.4982
Mn ×2 at 0.5997 0.5998 0.2010
Mn ×2 at 0.1031 0.5927 0.2006
Mn ×2 at 0.2034 0.1977 0.3986
Mn ×2 at 0.6998 0.1976 0.4047
Mn ×1 at 0.5000 0.0000 0.0000
O ×2 at 0.7223 0.9977 0.0295
O ×2 at 0.0893 0.7745 0.0918
O ×2 at 0.5045 0.8182 0.1217
O ×2 at 0.2966 0.4730 0.0053
O ×2 at 0.8584 0.6072 0.1671
O ×2 at 0.3418 0.5885 0.2371
O ×2 at 0.3118 0.1241 0.1866
O ×2 at 0.9100 0.7232 0.3962
O ×2 at 0.7033 0.3792 0.2836
O ×2 at 0.3088 0.9857 0.4698
O ×2 at 0.4898 0.6729 0.4118
O ×2 at 0.1044 0.4091 0.3238
O ×2 at 0.8689 0.0819 0.2279
O ×2 at 0.4737 0.2116 0.3616
O ×2 at 0.0735 0.8145 0.5569
Volume 579.9 Å³ per formula unit, formation energy -2.983 eV/atom